Crystal structures (computed, from a machine-learned potential, ±0.05 eV per atom)

BN
Space group P6_3/mmc (No. 194), 4 atoms in the conventional cell
Cell: a = 2.498 Å, c = 7.185 Å
B ×2 at 0.6667 0.3333 0.7500; neighbours 3 N at 1.44 Å
N ×2 at 0.0000 0.0000 0.7500; neighbours 3 B at 1.44 Å
Volume 19.4 Å³ per formula unit, formation energy -2.64 eV per formula unit

---

BN
Space group Imm2 (No. 44), 12 atoms in the conventional cell
Cell: a = 2.641 Å, b = 6.974 Å, c = 4.215 Å
B ×2 at 0.0000 0.0000 0.0502; neighbours 3 N at 1.38–1.49 Å
B ×4 at 0.0000 0.8069 0.5763; neighbours 4 N at 1.48–1.64 Å
N ×4 at 0.5000 0.6915 0.7071; neighbours 4 B at 1.49–1.64 Å
N ×2 at 0.5000 0.5000 0.2231; neighbours 3 B at 1.38–1.48 Å
Volume 12.9 Å³ per formula unit, formation energy -2.15 eV per formula unit

---

BN
Space group P6_3mc (No. 186), 4 atoms in the conventional cell
Cell: a = 2.539 Å, c = 4.198 Å
B ×2 at 0.6667 0.3333 0.9998; neighbours 4 N at 1.56–1.57 Å
N ×2 at 0.6667 0.3333 0.6252; neighbours 4 B at 1.56–1.57 Å
Volume 11.7 Å³ per formula unit, formation energy -2.63 eV per formula unit
Same arrangement of atoms: ZnO, AlN, InSb, MgTe

---

BN
Space group P1 (No. 1), 100 atoms in the conventional cell
Cell: a = 10.455 Å, b = 10.694 Å, c = 10.782 Å, α = 89.52 °, β = 73.37 °, γ = 88.87 °
B: neighbours 1 to 4 N at 1.24–1.65 Å, 0 to 3 B at 1.63–2.01 Å
N: neighbours 0 to 4 B at 1.24–1.65 Å, 0 to 1 N at 1.10–1.11 Å
Volume 23.1 Å³ per formula unit, formation energy -1.34 eV per formula unit

---

BN
Space group P6_3/mmc (No. 194), 4 atoms in the conventional cell
Cell: a = 2.499 Å, c = 6.621 Å
B ×2 at 0.3333 0.6667 0.2500; neighbours 3 N at 1.44 Å
N ×2 at 0.3333 0.6667 0.7500; neighbours 3 B at 1.44 Å
Volume 17.9 Å³ per formula unit, formation energy -2.67 eV per formula unit

---

BN
Space group P1 (No. 1), 100 atoms in the conventional cell
Cell: a = 9.385 Å, b = 10.655 Å, c = 11.264 Å, α = 87.30 °, β = 88.05 °, γ = 81.70 °
B: neighbours 1 to 4 N at 1.26–1.67 Å, 0 to 2 B at 1.68–1.92 Å
N: neighbours 0 to 3 B at 1.26–1.67 Å, 0 to 1 N at 1.10 Å
Volume 22.3 Å³ per formula unit, formation energy -1.41 eV per formula unit

---

BN
Space group P1 (No. 1), 100 atoms in the conventional cell
Cell: a = 10.065 Å, b = 10.500 Å, c = 11.143 Å, α = 99.44 °, β = 94.77 °, γ = 90.46 °
B: neighbours 0 to 4 N at 1.27–1.77 Å, 0 to 3 B at 1.64–1.97 Å
N: neighbours 0 to 4 B at 1.27–1.77 Å, 0 to 1 N at 1.10–1.40 Å
Volume 23.1 Å³ per formula unit, formation energy -0.87 eV per formula unit

---

BN
Space group P2_1/c (No. 14), 8 atoms in the conventional cell
Cell: a = 3.548 Å, b = 4.913 Å, c = 4.916 Å, β = 113.73 °
B ×4 at 0.5001 0.6426 0.6416; neighbours 3 N at 1.40–1.47 Å, 1 B at 1.98 Å
N ×4 at 0.5016 0.6560 0.3434; neighbours 3 B at 1.40–1.47 Å
Volume 19.6 Å³ per formula unit, formation energy -1.94 eV per formula unit

---

Crystal structures (±1.2 kcal/mol per atom)

### BN
Space group P1 (No. 1), 100 atoms in the conventional cell
Cell: a = 9.414 Å, b = 10.695 Å, c = 10.970 Å, α = 99.44 °, β = 91.13 °, γ = 92.20 °
B: neighbours 1 to 4 N at 1.27–1.66 Å, 0 to 2 B at 1.57–2.00 Å
N: neighbours 0 to 4 B at 1.27–1.66 Å, 0 to 1 N at 1.10 Å
Volume 21.8 Å³ per formula unit, formation energy -24 kcal/mol

---

### B13N2
Space group Cm (No. 8), 30 atoms in the conventional cell
Cell: a = 8.865 Å, b = 5.436 Å, c = 5.122 Å, β = 121.07 °
B ×4 at 0.0660 0.7384 0.2040; neighbours 1 N at 1.55 Å, 5 B at 1.73–1.81 Å
B ×2 at 0.3047 0.5000 0.6902; neighbours 1 N at 1.55 Å, 5 B at 1.76–1.82 Å
B ×4 at 0.9420 0.7388 0.8043; neighbours 1 N at 1.56 Å, 5 B at 1.75–1.82 Å
B ×2 at 0.6958 0.5000 0.3315; neighbours 1 N at 1.56 Å, 5 B at 1.73–1.81 Å
B ×4 at 0.6700 0.3348 0.0049; neighbours 6 B at 1.72–1.81 Å
B ×2 at 0.5063 0.5000 0.6775; neighbours 6 B at 1.69–1.82 Å
B ×4 at 0.8378 0.8314 0.0158; neighbours 6 B at 1.72–1.83 Å
B ×2 at 0.5007 0.5000 0.3426; neighbours 6 B at 1.69–1.81 Å
B ×2 at 0.9525 0.5000 0.3925; neighbours 2 N at 1.46–1.48 Å
N ×2 at 0.8886 0.5000 0.6079; neighbours 4 B at 1.48–1.56 Å
N ×2 at 0.1192 0.5000 0.3995; neighbours 4 B at 1.46–1.55 Å
Volume 105.7 Å³ per formula unit, formation energy -84 kcal/mol

---

### BN
Space group I4/mmm (No. 139), 4 atoms in the conventional cell
Cell: a = 4.599 Å, c = 2.614 Å
B ×2 at 0.5000 0.5000 0.5000; neighbours 2 N at 1.31 Å
N ×2 at 0.5000 0.5000 0.0000; neighbours 2 B at 1.31 Å
Volume 27.6 Å³ per formula unit, formation energy -19 kcal/mol

---

### Na2BN
Space group P-1 (No. 2), 16 atoms in the conventional cell
Cell: a = 4.844 Å, b = 5.214 Å, c = 14.455 Å, α = 96.39 °, β = 91.68 °, γ = 100.61 °
Na ×2 at 0.6263 0.2740 0.8321; neighbours 2 N at 2.52–2.56 Å
Na ×2 at 0.9259 0.6194 0.3263; neighbours 2 N at 2.47–2.63 Å
Na ×2 at 0.6899 0.8092 0.5665; neighbours 1 N at 3.07 Å
Na ×2 at 0.1363 0.7550 0.9205; neighbours 2 N at 2.57–2.63 Å
B ×2 at 0.5716 0.7617 0.7619; neighbours 2 N at 1.29–1.36 Å
B ×2 at 0.9435 0.0979 0.2542; neighbours 2 N at 1.45–1.47 Å
N ×2 at 0.8267 0.6900 0.7644; neighbours 2 B at 1.36–1.47 Å, 4 Na at 2.47–3.07 Å
N ×2 at 0.3304 0.8348 0.7608; neighbours 2 B at 1.29–1.45 Å, 3 Na at 2.56–2.63 Å
Volume 89.0 Å³ per formula unit, formation energy -19 kcal/mol

---

### Na3B6NO13
Space group Pnma (No. 62), 92 atoms in the conventional cell
Cell: a = 12.539 Å, b = 9.932 Å, c = 7.561 Å
Na ×4 at 0.7851 0.2500 0.3811; neighbours 9 O at 2.43–2.84 Å
Na ×4 at 0.5000 0.5000 0.0000; neighbours 8 O at 2.39–2.68 Å
Na ×4 at 0.0000 0.5000 0.0000; neighbours 6 O at 2.32–2.58 Å
B ×4 at 0.0036 0.7500 0.2279; neighbours 3 O at 1.34–1.37 Å
B ×8 at 0.2387 0.9813 0.9780; neighbours 3 O at 1.35–1.37 Å
B ×4 at 0.1863 0.7500 0.0661; neighbours 4 O at 1.43–1.52 Å
B ×8 at 0.1647 0.1201 0.7280; neighbours 4 O at 1.44–1.51 Å
N ×4 at 0.9479 0.7500 0.7080; neighbours 3 O at 1.25 Å
O ×8 at 0.2223 0.0980 0.8897; neighbours 2 B at 1.35–1.44 Å, 1 Na at 2.43 Å
O ×8 at 0.1808 0.4861 0.6001; neighbours 2 B at 1.37–1.45 Å, 2 Na at 2.39–2.66 Å
O ×8 at 0.4111 0.8591 0.7368; neighbours 1 N at 1.25 Å, 3 Na at 2.53–2.83 Å
O ×8 at 0.1760 0.8699 0.9543; neighbours 2 B at 1.37–1.47 Å, 2 Na at 2.58–2.84 Å
O ×8 at 0.0501 0.3698 0.7600; neighbours 2 B at 1.37–1.46 Å, 2 Na at 2.32–2.44 Å
O ×4 at 0.9795 0.2500 0.4057; neighbours 1 N at 1.25 Å, 3 Na at 2.44–2.60 Å
O ×4 at 0.7969 0.7500 0.3526; neighbours 3 B at 1.51 Å
O ×4 at 0.6097 0.7500 0.2944; neighbours 2 B at 1.34–1.43 Å
Volume 235.4 Å³ per formula unit, formation energy -1238 kcal/mol

---

### NaB6NO10
Space group Pbca (No. 61), 144 atoms in the conventional cell
Cell: a = 12.180 Å, b = 12.350 Å, c = 12.351 Å
Na ×8 at 0.6242 0.8704 0.6273; neighbours 6 O at 2.35–2.68 Å, 1 N at 2.71 Å
B ×8 at 0.3406 0.8134 0.6897; neighbours 4 O at 1.43–1.54 Å
B ×8 at 0.1821 0.3455 0.3309; neighbours 4 O at 1.44–1.54 Å
B ×8 at 0.8098 0.1679 0.8314; neighbours 4 O at 1.39–1.50 Å
B ×8 at 0.4914 0.7437 0.7945; neighbours 3 O at 1.33–1.43 Å
B ×8 at 0.2785 0.5025 0.2587; neighbours 3 O at 1.35–1.37 Å
B ×8 at 0.7471 0.2807 0.9881; neighbours 3 O at 1.33–1.44 Å
N ×4 at 0.5000 0.5000 0.5000
N ×4 at 0.5000 0.0000 0.5000; neighbours 2 Na at 2.71 Å
O ×8 at 0.2930 0.7014 0.7181; neighbours 3 B at 1.45–1.54 Å
O ×8 at 0.3200 0.8349 0.5775; neighbours 2 B at 1.33–1.43 Å
O ×8 at 0.0696 0.3199 0.3567; neighbours 2 B at 1.33–1.44 Å
O ×8 at 0.8410 0.0624 0.8064; neighbours 2 B at 1.37–1.39 Å
O ×8 at 0.4589 0.8046 0.7095; neighbours 2 B at 1.35–1.47 Å, 1 Na at 2.40 Å
O ×8 at 0.1987 0.4604 0.3247; neighbours 2 B at 1.37–1.44 Å, 1 Na at 2.35 Å
O ×8 at 0.8147 0.1940 0.9473; neighbours 2 B at 1.44–1.47 Å, 1 Na at 2.48 Å
O ×8 at 0.6067 0.7550 0.8107; neighbours 2 B at 1.43–1.50 Å, 1 Na at 2.68 Å
O ×8 at 0.2895 0.6114 0.2624; neighbours 2 B at 1.35–1.43 Å, 1 Na at 2.44 Å
O ×8 at 0.7594 0.2930 0.0954; neighbours 2 B at 1.34–1.46 Å, 1 Na at 2.50 Å
Volume 232.2 Å³ per formula unit, formation energy -863 kcal/mol